## Median bond lengths in relaxed crystals (computed)

| bond | neighbours | average length, median (Å) | average length, middle 80% (Å) | crystals | example |
| --- | --- | --- | --- | --- | --- |
| Mg–F | 6 | 1.98 | 1.96–2.03 | 153 | Ba2MgCuTi2F14 |
| Ca–F | 6 | 2.26 | 2.24–2.28 | 51 | CaPdF6 |
| Sr–F | 6 | 2.42 | 2.37–2.45 | 8 | LiSrCrF6 |
| Ba–F | 6 | 2.69 | 2.63–2.71 | 4 | Ba3RuF6 |


## Mixtures of solids and their lowest-energy products at 0 K

MgF2 + 2 AuF3 -> MgAu2F8   −0.43 ± 0.08 eV
CrI3 + Co: no products of lower energy found
PrBr3 + YBr3: no products of lower energy found
2 P2S3 + 3 W -> 4 P + 3 WS2   −5.96 ± 0.4 eV
3 CoF2 + 2 Nd -> 3 Co + 2 NdF3   −14.29 ± 0.2 eV
LuI3 + RhI3: no products of lower energy found


## Reactions of solids, 0 K

MgF2 + CaCl2 = MgCl2 + CaF2   12 ± 1 kcal/mol
3 AgF + NdCl3 = 3 AgCl + NdF3   -103 ± 1.7 kcal/mol
NdN + LuF3 = NdF3 + LuN   -23 ± 5 kcal/mol
Be3N2 + Al2O3 = 3 BeO + 2 AlN   -42 ± 8 kcal/mol
3 SrO + Nd2Se3 = 3 SrSe + Nd2O3   -82 ± 8 kcal/mol
K2Se + CdF2 = 2 KF + CdSe   -49 ± 4 kcal/mol
2 SrSe + HfI4 = 2 SrI2 + HfSe2   -39 ± 6 kcal/mol
Na2Te + CdO = Na2O + CdTe   15 ± 3 kcal/mol


MgF2 + BaO → MgO + BaF2
Formation energies (kJ/mol): MgF2 −1127.34; BaO −552.79; MgO −603.70; BaF2 −1213.90.
ΔE = 1×(−603.70) + 1×(−1213.90) − 1×(−1127.34) − 1×(−552.79) ≈ −137 ± 8 kJ/mol

CaSe + CdO → CaO + CdSe
Formation energies (kJ/mol): CaSe −446.6; CdO −256.8; CaO −635.3; CdSe −145.3.
ΔE = 1×(−635.3) + 1×(−145.3) − 1×(−446.6) − 1×(−256.8) ≈ −77 ± 12 kJ/mol


## Median bond lengths in relaxed crystals

bond  neighbours  average length, median (Å)  average length, middle 80% (Å)  crystals  example
Mg–F  4           1.88                        1.86–1.91                       16        MgZr2H12O4F12
Mg–F  5           1.98                        1.92–2.02                       21        MgTiF5
Mg–F  6           1.98                        1.96–2.03                       153       MgCoF5


## Mixtures of solids and their lowest-energy products at 0 K

3 MgF2 + 3 Pr = 2 PrF3 + Mg3Pr
Formation energies (eV): MgF2 -11.6840; Pr 0.0000; PrF3 -17.6185; Mg3Pr -0.5713.
ΔE = 2×(-17.6185) + 1×(-0.5713) − 3×(-11.6840) − 3×(0.0000) ≈ -0.76 ± 0.2 eV

SbCl5 + AlCl3: no products of lower energy found

3 TlCl + Sc = 3 Tl + ScCl3
Formation energies (eV): TlCl -2.10; Sc 0.00; Tl 0.00; ScCl3 -9.86.
ΔE = 3×(0.00) + 1×(-9.86) − 3×(-2.10) − 1×(0.00) = -3.56 ± 0.14 eV

Hg2Cl2 + 2 CuCl2 = 2 CuCl + 2 HgCl2
Formation energies (eV): Hg2Cl2 -2.73; CuCl2 -2.26; CuCl -1.41; HgCl2 -2.38.
ΔE = 2×(-1.41) + 2×(-2.38) − 1×(-2.73) − 2×(-2.26) = -0.33 ± 0.07 eV

NiO + 4 Co = Co3Ni + CoO
Formation energies (eV): NiO -2.46; Co 0.00; Co3Ni -0.08; CoO -2.41.
ΔE = 1×(-0.08) + 1×(-2.41) − 1×(-2.46) − 4×(0.00) = -0.03 ± 0.12 eV

As2O3 + WO3: no products of lower energy found

BeSe + Cd: no products of lower energy found

Hg2Cl2 + 2 Rb = 2 Hg + 2 RbCl
Formation energies (eV): Hg2Cl2 -2.73; Rb 0.00; Hg 0.00; RbCl -4.52.
ΔE = 2×(0.00) + 2×(-4.52) − 1×(-2.73) − 2×(0.00) = -6.31 ± 0.12 eV